## Crystal structures (calculated, ±1.2 kcal/mol per atom)

### ZrSiTe
Space group P4/nmm (No. 129), 6 atoms in the conventional cell, origin choice 2
Cell: a = 3.679 Å, c = 9.511 Å
Zr ×2 at 0.2500 0.2500 0.2771
Si ×2 at 0.7500 0.2500 0.5000
Te ×2 at 0.7500 0.7500 0.1402
Volume 64.4 Å³ per formula unit, formation energy -62 kcal/mol

### SmHfF7
Space group P2_1 (No. 4), 18 atoms in the conventional cell
Cell: a = 6.130 Å, b = 5.783 Å, c = 8.295 Å, β = 102.53 °
Sm ×2 at 0.8430 0.8010 0.8124
Hf ×2 at 0.6886 0.7916 0.2758
F ×2 at 0.0528 0.6128 0.0249
F ×2 at 0.5540 0.0592 0.7309
F ×2 at 0.5495 0.5341 0.7427
F ×2 at 0.0622 0.5181 0.7106
F ×2 at 0.7368 0.8001 0.5209
F ×2 at 0.6407 0.7866 0.0299
F ×2 at 0.1051 0.0202 0.7090
Volume 143.5 Å³ per formula unit, formation energy -864 kcal/mol

### Na8Ni9O18
Space group P-1 (No. 2), 35 atoms in the conventional cell
Cell: a = 7.031 Å, b = 7.529 Å, c = 7.993 Å, α = 66.20 °, β = 89.74 °, γ = 66.07 °
Na ×2 at 0.2107 0.1139 0.2092
Na ×2 at 0.1106 0.5740 0.1033
Na ×2 at 0.4480 0.2210 0.4448
Na ×2 at 0.3167 0.6804 0.3205
Ni ×2 at 0.1187 0.0534 0.6124
Ni ×2 at 0.5494 0.2813 0.0518
Ni ×2 at 0.3329 0.1689 0.8327
Ni ×2 at 0.7812 0.3823 0.2851
Ni ×1 at 0.0000 0.5000 0.5000
O ×2 at 0.5682 0.0349 0.2679
O ×2 at 0.0952 0.3009 0.3958
O ×2 at 0.8584 0.1907 0.1742
O ×2 at 0.0469 0.2491 0.7219
O ×2 at 0.4689 0.4740 0.1650
O ×2 at 0.8032 0.1374 0.5007
O ×2 at 0.2810 0.4428 0.5860
O ×2 at 0.3883 0.8955 0.0723
O ×2 at 0.7643 0.6257 0.0687
Volume 347.4 Å³ per formula unit, formation energy -1100 kcal/mol

### ReInGe
Space group F-43m (No. 216), 12 atoms in the conventional cell
Cell: a = 6.158 Å
In ×4 at 0.2500 0.2500 0.7500
Re ×4 at 0.5000 0.5000 0.5000
Ge ×4 at 0.2500 0.7500 0.7500
Volume 58.4 Å³ per formula unit, formation energy 49 kcal/mol

### WNSCl5
Space group P2_1/c (No. 14), 32 atoms in the conventional cell
Cell: a = 5.706 Å, b = 8.946 Å, c = 15.975 Å, β = 109.40 °
W ×4 at 0.6010 0.3468 0.5916
S ×4 at 0.8912 0.7764 0.7339
N ×4 at 0.1303 0.6923 0.3178
Cl ×4 at 0.6443 0.8445 0.3891
Cl ×4 at 0.0657 0.4228 0.8569
Cl ×4 at 0.5673 0.0099 0.8332
Cl ×4 at 0.2196 0.0659 0.9558
Cl ×4 at 0.6998 0.2850 0.9858
Volume 192.3 Å³ per formula unit, formation energy -114 kcal/mol

### Li2Co2OF6
Space group P1 (No. 1), 22 atoms in the conventional cell
Cell: a = 5.141 Å, b = 6.702 Å, c = 8.169 Å, α = 69.92 °, β = 76.47 °, γ = 84.09 °
Li ×1 at 0.3482 0.7635 0.9039
Li ×1 at 0.8661 0.9854 0.7459
Li ×1 at 0.1220 0.0028 0.2669
Li ×1 at 0.6614 0.2446 0.0926
Co ×1 at 0.2641 0.2860 0.8234
Co ×1 at 0.8081 0.5274 0.6660
Co ×1 at 0.1753 0.4707 0.3308
Co ×1 at 0.7125 0.7099 0.2059
O ×1 at 0.9348 0.3932 0.8670
O ×1 at 0.8279 0.5788 0.4116
F ×1 at 0.6582 0.8104 0.9701
F ×1 at 0.4425 0.5671 0.7817
F ×1 at 0.8910 0.8099 0.6138
F ×1 at 0.6413 0.2424 0.7090
F ×1 at 0.1804 0.0173 0.8134
F ×1 at 0.2128 0.4243 0.5695
F ×1 at 0.8204 0.9869 0.1860
F ×1 at 0.3324 0.7535 0.2934
F ×1 at 0.1086 0.1985 0.3777
F ×1 at 0.5558 0.4355 0.2196
F ×1 at 0.0883 0.6146 0.0996
F ×1 at 0.3480 0.1771 0.0520
Volume 128.5 Å³ per formula unit, formation energy -586 kcal/mol